Relaxed crystal structures (computed, machine-learned potential, ±0.05 eV per atom)

Ca2CdAs2
Space group Cmc2_1 (No. 36), 20 atoms in the conventional cell
Cell: a = 4.293 Å, b = 16.374 Å, c = 7.109 Å
Ca ×4 at 0.0000 0.6999 0.9305; neighbours 5 As at 2.95–3.11 Å, 3 Cd at 3.53–3.56 Å, 4 Ca at 3.66–4.29 Å
Ca ×4 at 0.0000 0.5324 0.2721; neighbours 5 As at 2.92–3.07 Å, 4 Cd at 3.25–3.39 Å, 6 Ca at 3.66–4.29 Å
Cd ×4 at 0.0000 0.9016 0.1074; neighbours 4 As at 2.64–2.81 Å, 7 Ca at 3.25–3.56 Å
As ×4 at 0.0000 0.9355 0.4844; neighbours 2 Cd at 2.74–2.81 Å, 6 Ca at 3.01–3.11 Å
As ×4 at 0.0000 0.6804 0.5012; neighbours 2 Cd at 2.64 Å, 4 Ca at 2.92–3.07 Å
Volume 124.9 Å³ per formula unit, formation energy -5.26 eV per formula unit

Li2CrVP2O8F2
Space group P-1 (No. 2), 32 atoms in the conventional cell
Cell: a = 6.794 Å, b = 7.169 Å, c = 7.838 Å, α = 90.68 °, β = 91.71 °, γ = 117.68 °
Li ×2 at 0.4426 0.1952 0.8259; neighbours 1 F at 1.90 Å, 4 O at 2.02–2.19 Å
Li ×2 at 0.9466 0.1914 0.3251; neighbours 1 F at 1.88 Å, 4 O at 2.01–2.19 Å
V ×1 at 0.0000 0.5000 0.0000; neighbours 4 O at 1.95–1.97 Å, 2 F at 2.00 Å
V ×1 at 0.5000 0.0000 0.5000; neighbours 4 O at 1.93–2.00 Å, 2 F at 1.99 Å
Cr ×1 at 0.0000 0.0000 0.0000; neighbours 2 F at 1.92 Å, 4 O at 1.93–1.98 Å
Cr ×1 at 0.5000 0.5000 0.5000; neighbours 2 F at 1.93 Å, 4 O at 1.94–1.96 Å
P ×2 at 0.4833 0.7644 0.8404; neighbours 4 O at 1.51–1.56 Å
P ×2 at 0.9800 0.7614 0.3400; neighbours 4 O at 1.52–1.55 Å
O ×2 at 0.9822 0.3969 0.7657; neighbours 1 P at 1.52 Å, 1 V at 1.95 Å
O ×2 at 0.8051 0.0776 0.5655; neighbours 1 P at 1.54 Å, 1 V at 1.93 Å, 1 Li at 2.13 Å
O ×2 at 0.6960 0.9252 0.9357; neighbours 1 P at 1.53 Å, 1 Cr at 1.93 Å, 1 Li at 2.12 Å
O ×2 at 0.3257 0.6558 0.9853; neighbours 1 P at 1.54 Å, 1 V at 1.97 Å, 1 Li at 2.02 Å
O ×2 at 0.5196 0.6079 0.7320; neighbours 1 P at 1.51 Å, 1 Cr at 1.94 Å
O ×2 at 0.8239 0.6582 0.4861; neighbours 1 P at 1.53 Å, 1 Cr at 1.96 Å, 1 Li at 2.01 Å
O ×2 at 0.1107 0.1179 0.7741; neighbours 1 P at 1.55 Å, 1 Cr at 1.98 Å, 2 Li at 2.08–2.19 Å
O ×2 at 0.6088 0.1131 0.2710; neighbours 1 P at 1.56 Å, 1 V at 2.00 Å, 2 Li at 2.12–2.19 Å
F ×2 at 0.9680 0.7405 0.9014; neighbours 1 Li at 1.88 Å, 1 Cr at 1.92 Å, 1 V at 2.00 Å
F ×2 at 0.5311 0.2695 0.5991; neighbours 1 Li at 1.90 Å, 1 Cr at 1.93 Å, 1 V at 1.99 Å
Volume 168.9 Å³ per formula unit, formation energy -43.58 eV per formula unit

Li2Ni3SnO8
Space group Cmc2_1 (No. 36), 56 atoms in the conventional cell
Cell: a = 5.609 Å, b = 10.159 Å, c = 9.438 Å
Li ×4 at 0.5000 0.3466 0.1063; neighbours 4 O at 1.88–2.11 Å
Li ×4 at 0.5000 0.0081 0.0065; neighbours 4 O at 1.78–1.87 Å
Ni ×8 at 0.2526 0.4163 0.7843; neighbours 6 O at 1.89–2.10 Å
Ni ×4 at 0.5000 0.1702 0.7858; neighbours 6 O at 1.87–1.89 Å
Sn ×4 at 0.5000 0.3192 0.5084; neighbours 6 O at 2.01–2.15 Å
O ×8 at 0.2356 0.4084 0.4021; neighbours 1 Li at 1.85 Å, 2 Ni at 1.89–2.10 Å, 1 Sn at 2.01 Å
O ×4 at 0.5000 0.4746 0.6635; neighbours 2 Ni at 1.89 Å, 1 Li at 1.89 Å, 1 Sn at 2.15 Å
O ×4 at 0.5000 0.3303 0.8831; neighbours 3 Ni at 1.87–1.89 Å, 1 Li at 2.11 Å
O ×4 at 0.5000 0.0062 0.6949; neighbours 1 Li at 1.78 Å, 3 Ni at 1.87 Å
O ×8 at 0.2744 0.2446 0.6645; neighbours 2 Ni at 1.87–2.08 Å, 1 Li at 1.88 Å, 1 Sn at 2.09 Å
O ×4 at 0.0000 0.3539 0.8987; neighbours 1 Li at 1.87 Å, 2 Ni at 1.89 Å, 1 Sn at 2.04 Å
Volume 134.5 Å³ per formula unit, formation energy -20.96 eV per formula unit


Relaxed crystal structure (±0.05 eV/atom)

CdSnAs2
Space group P-4m2 (No. 115), 4 atoms in the conventional cell
Cell: a = 4.233 Å, c = 6.143 Å
Cd ×1 at 0.5000 0.5000 0.5000; neighbours 4 As at 2.61 Å
Sn ×1 at 0.0000 0.0000 0.0000; neighbours 4 As at 2.62 Å
As ×2 at 0.5000 0.0000 0.7483; neighbours 2 Cd at 2.61 Å, 2 Sn at 2.62 Å
Volume 110.1 Å³ per formula unit, formation energy −0.150 eV/atom
Same arrangement of atoms: MgCdTe2, AgInTe2, Zn2SeS, AlGaN2


Relaxed crystal structures (±1.2 kcal/mol per atom)

### Rb2Cd3SnAs4
Space group Cm (No. 8), 20 atoms in the conventional cell
Cell: a = 18.453 Å, b = 4.415 Å, c = 7.662 Å, β = 114.39 °
Rb ×2 at 0.0071 0.5000 0.4991
Rb ×2 at 0.0026 0.0000 0.0101
Cd ×2 at 0.2997 0.5000 0.1195
Cd ×2 at 0.1811 0.5000 0.3319
Cd ×2 at 0.1810 0.0000 0.8626
Sn ×2 at 0.3126 0.0000 0.6587
As ×2 at 0.1333 0.5000 0.9634
As ×2 at 0.1562 0.0000 0.4917
As ×2 at 0.3630 0.0000 0.0339
As ×2 at 0.3621 0.5000 0.5273
Volume 284.3 Å³ per formula unit, formation energy -88 kcal/mol

### CdSiAs2
Space group I-42d (No. 122), 16 atoms in the conventional cell
Cell: a = 5.866 Å, c = 10.898 Å
Cd ×4 at 0.5000 0.0000 0.7500
Si ×4 at 0.0000 0.5000 0.7500
As ×8 at 0.2500 0.7115 0.8750
Volume 93.7 Å³ per formula unit, formation energy -16 kcal/mol
Same arrangement of atoms: AgGaS2, MnSiP2, CuAlSe2, LiInTe2